Crystal structure (calculated, from a machine-learned potential, ±0.05 eV per atom)

MgCoHO2
Space group R3m (No. 160), 15 atoms in the conventional cell
Cell: a = 3.343 Å, c = 16.862 Å
Mg ×3 at 0.0000 0.0000 0.7522; neighbours 4 O at 1.97–2.04 Å
Co ×3 at 0.0000 0.0000 0.9563; neighbours 3 O at 1.94 Å
H ×3 at 0.6667 0.3333 0.8501; neighbours 1 O at 0.98 Å
O ×3 at 0.6667 0.3333 0.9690; neighbours 3 Co at 1.94 Å, 1 Mg at 1.97 Å
O ×3 at 0.6667 0.3333 0.7919; neighbours 1 H at 0.98 Å, 3 Mg at 2.04 Å
Volume 54.4 Å³ per formula unit, formation energy -7.16 eV per formula unit